# Relaxed crystal structures (computed, ±5 kJ/mol per atom)

Mg3Si4
Space group P1 (No. 1), 14 atoms in the conventional cell
Cell: a = 6.006 Å, b = 6.673 Å, c = 7.368 Å, α = 67.64 °, β = 79.67 °, γ = 77.46 °
Mg ×1 at 0.2430 0.5268 0.4474; neighbours 7 Si at 2.60–3.11 Å, 3 Mg at 2.84–3.16 Å
Mg ×1 at 0.2888 0.9751 0.4791; neighbours 5 Si at 2.87–3.11 Å, 5 Mg at 3.16–3.44 Å
Mg ×1 at 0.7430 0.8694 0.8333; neighbours 6 Si at 2.62–3.07 Å, 3 Mg at 2.98–3.44 Å
Mg ×1 at 0.2007 0.8830 0.0831; neighbours 5 Si at 2.78–2.92 Å, 4 Mg at 2.84–3.44 Å
Mg ×1 at 0.7337 0.2409 0.4433; neighbours 5 Si at 2.63–2.88 Å, 5 Mg at 3.00–3.44 Å
Mg ×1 at 0.6261 0.1524 0.0779; neighbours 8 Si at 2.72–3.01 Å, 4 Mg at 2.98–3.42 Å
Si ×1 at 0.3935 0.1902 0.7445; neighbours 2 Si at 2.38–2.45 Å, 6 Mg at 2.60–3.04 Å
Si ×1 at 0.7941 0.5175 0.7343; neighbours 4 Si at 2.36–2.47 Å, 3 Mg at 2.66–3.11 Å
Si ×1 at 0.6323 0.7100 0.2510; neighbours 2 Si at 2.42–2.52 Å, 6 Mg at 2.73–3.10 Å
Si ×1 at 0.8602 0.4626 0.0720; neighbours 3 Si at 2.34–2.52 Å, 3 Mg at 2.63–2.73 Å
Si ×1 at 0.0022 0.1702 0.7445; neighbours 2 Si at 2.36–2.38 Å, 6 Mg at 2.62–3.01 Å
Si ×1 at 0.8557 0.8278 0.4241; neighbours 2 Si at 2.42–2.47 Å, 6 Mg at 2.71–3.11 Å
Si ×1 at 0.3871 0.5397 0.7844; neighbours 3 Si at 2.39–2.45 Å, 3 Mg at 2.81–2.94 Å
Si ×1 at 0.2393 0.4343 0.1277; neighbours 2 Si at 2.34–2.41 Å, 3 Mg at 2.66–2.85 Å
Volume 132.5 Å³ per formula unit, formation energy 51 kJ/mol

MgSi
Space group P-1 (No. 2), 24 atoms in the conventional cell
Cell: a = 5.285 Å, b = 6.268 Å, c = 14.196 Å, α = 79.52 °, β = 88.75 °, γ = 76.88 °
Mg ×2 at 0.8695 0.6025 0.7389; neighbours 5 Si at 2.67–3.03 Å, 6 Mg at 3.11–3.32 Å
Mg ×2 at 0.6520 0.6784 0.4236; neighbours 6 Si at 2.70–2.99 Å, 5 Mg at 3.11–3.46 Å
Mg ×2 at 0.2913 0.6695 0.0536; neighbours 6 Si at 2.76–2.93 Å, 6 Mg at 3.16–3.33 Å
Mg ×2 at 0.9305 0.0999 0.7324; neighbours 6 Si at 2.69–3.00 Å, 5 Mg at 3.11–3.43 Å
Mg ×2 at 0.6498 0.2120 0.3786; neighbours 6 Si at 2.75–3.12 Å, 6 Mg at 3.11–3.32 Å
Mg ×2 at 0.2320 0.1723 0.0784; neighbours 6 Si at 2.72–3.01 Å, 6 Mg at 3.12–3.33 Å
Si ×2 at 0.4561 0.0042 0.7633; neighbours 2 Si at 2.43–2.49 Å, 6 Mg at 2.72–3.00 Å
Si ×2 at 0.1769 0.1182 0.4295; neighbours 2 Si at 2.45 Å, 6 Mg at 2.67–3.12 Å
Si ×2 at 0.8061 0.9678 0.0951; neighbours 2 Si at 2.43–2.57 Å, 6 Mg at 2.76–3.01 Å
Si ×2 at 0.4482 0.4042 0.7601; neighbours 2 Si at 2.43–2.49 Å, 6 Mg at 2.77–3.03 Å
Si ×2 at 0.1344 0.7300 0.4558; neighbours 2 Si at 2.45 Å, 5 Mg at 2.69–2.82 Å
Si ×2 at 0.8146 0.5546 0.0992; neighbours 2 Si at 2.43–2.57 Å, 6 Mg at 2.76–2.92 Å
Volume 37.5 Å³ per formula unit, formation energy 10 kJ/mol

Mg4Si7
Space group P1 (No. 1), 22 atoms in the conventional cell
Cell: a = 4.322 Å, b = 6.860 Å, c = 13.610 Å, α = 91.12 °, β = 91.47 °, γ = 97.03 °
Mg ×1 at 0.6976 0.9349 0.9481; neighbours 6 Si at 2.76–3.10 Å, 1 Mg at 3.46 Å
Mg ×1 at 0.5844 0.6325 0.5075; neighbours 4 Si at 2.63–2.81 Å, 8 Mg at 3.02–3.34 Å
Mg ×1 at 0.1262 0.7951 0.3480; neighbours 8 Si at 2.77–3.14 Å, 4 Mg at 3.20–3.34 Å
Mg ×1 at 0.0799 0.4614 0.6520; neighbours 6 Si at 2.83–2.97 Å, 6 Mg at 3.11–3.45 Å
Mg ×1 at 0.6091 0.4644 0.8461; neighbours 8 Si at 2.70–3.02 Å, 3 Mg at 3.38–3.46 Å
Mg ×1 at 0.8154 0.4006 0.1249; neighbours 9 Si at 2.70–3.10 Å
Mg ×1 at 0.0249 0.3527 0.4216; neighbours 7 Si at 2.79–2.99 Å, 4 Mg at 3.09–3.20 Å
Mg ×1 at 0.1159 0.9359 0.5771; neighbours 7 Si at 2.74–3.14 Å, 4 Mg at 3.02–3.42 Å
Si ×1 at 0.1950 0.6463 0.9542; neighbours 3 Si at 2.37–2.40 Å, 4 Mg at 2.74–3.10 Å
Si ×1 at 0.0584 0.2979 0.9427; neighbours 3 Si at 2.35–2.39 Å, 4 Mg at 2.70–2.87 Å
Si ×1 at 0.3198 0.1417 0.0661; neighbours 3 Si at 2.35–2.42 Å, 3 Mg at 2.70–3.09 Å
Si ×1 at 0.1208 0.8084 0.1060; neighbours 4 Si at 2.37–2.47 Å, 2 Mg at 2.96–3.00 Å
Si ×1 at 0.5480 0.2578 0.5530; neighbours 2 Si at 2.37 Å, 6 Mg at 2.64–2.99 Å
Si ×1 at 0.6438 0.9956 0.4447; neighbours 2 Si at 2.36–2.38 Å, 6 Mg at 2.63–2.96 Å
Si ×1 at 0.6163 0.7639 0.1889; neighbours 4 Si at 2.40–2.47 Å, 3 Mg at 2.86–3.09 Å
Si ×1 at 0.1506 0.1425 0.7918; neighbours 4 Si at 2.36–2.45 Å, 2 Mg at 2.85–2.97 Å
Si ×1 at 0.5902 0.7595 0.7029; neighbours 3 Si at 2.49–2.55 Å, 5 Mg at 2.78–3.03 Å
Si ×1 at 0.2400 0.2147 0.2352; neighbours 4 Si at 2.39–2.48 Å, 3 Mg at 2.78–3.09 Å
Si ×1 at 0.5287 0.5110 0.3085; neighbours 2 Si at 2.41–2.43 Å, 6 Mg at 2.81–3.07 Å
Si ×1 at 0.0945 0.7827 0.7974; neighbours 4 Si at 2.40–2.55 Å, 3 Mg at 2.93–2.96 Å
Si ×1 at 0.6413 0.1246 0.7091; neighbours 4 Si at 2.37–2.49 Å, 4 Mg at 2.93–3.14 Å
Si ×1 at 0.7063 0.0722 0.2778; neighbours 4 Si at 2.36–2.48 Å, 4 Mg at 2.91–3.14 Å
Volume 200.1 Å³ per formula unit, formation energy 143 kJ/mol

Mg5Si6
Space group P1 (No. 1), 22 atoms in the conventional cell
Cell: a = 5.857 Å, b = 5.920 Å, c = 12.062 Å, α = 88.34 °, β = 88.27 °, γ = 88.86 °
Mg ×1 at 0.8530 0.1796 0.0379; neighbours 5 Si at 2.68–3.11 Å, 3 Mg at 3.13–3.24 Å
Mg ×1 at 0.3384 0.2226 0.4693; neighbours 6 Si at 2.76–3.09 Å, 3 Mg at 3.08–3.15 Å
Mg ×1 at 0.0475 0.4570 0.6555; neighbours 5 Si at 2.67–3.14 Å, 6 Mg at 3.12–3.42 Å
Mg ×1 at 0.0681 0.6612 0.3926; neighbours 6 Si at 2.72–3.13 Å, 6 Mg at 3.01–3.50 Å
Mg ×1 at 0.0900 0.6178 0.1124; neighbours 4 Si at 2.73–2.93 Å, 6 Mg at 2.92–3.49 Å
Mg ×1 at 0.7809 0.6721 0.8696; neighbours 3 Si at 2.80–3.05 Å, 6 Mg at 3.11–3.49 Å
Mg ×1 at 0.8181 0.9390 0.6190; neighbours 5 Si at 2.70–2.94 Å, 5 Mg at 3.15–3.50 Å
Mg ×1 at 0.5690 0.7887 0.3817; neighbours 5 Si at 2.69–2.93 Å, 5 Mg at 3.01–3.40 Å
Mg ×1 at 0.5998 0.7156 0.1132; neighbours 6 Si at 2.73–3.05 Å, 5 Mg at 2.92–3.28 Å
Mg ×1 at 0.2568 0.4113 0.8958; neighbours 5 Si at 2.59–3.08 Å, 5 Mg at 3.04–3.47 Å
Si ×1 at 0.3421 0.8324 0.9282; neighbours 2 Si at 2.41–2.43 Å, 4 Mg at 2.59–2.91 Å
Si ×1 at 0.3804 0.1359 0.0547; neighbours 2 Si at 2.37–2.41 Å, 4 Mg at 2.59–3.11 Å
Si ×1 at 0.8139 0.2882 0.4682; neighbours 2 Si at 2.44 Å, 5 Mg at 2.71–3.09 Å
Si ×1 at 0.6092 0.5418 0.5948; neighbours 3 Si at 2.33–2.44 Å, 4 Mg at 2.70–2.97 Å
Si ×1 at 0.9183 0.1336 0.8189; neighbours 2 Si at 2.40–2.45 Å, 5 Mg at 2.68–2.91 Å
Si ×1 at 0.8909 0.9695 0.2449; neighbours 2 Si at 2.40 Å, 5 Mg at 2.69–2.87 Å
Si ×1 at 0.3824 0.4370 0.2641; neighbours 2 Si at 2.42–2.44 Å, 5 Mg at 2.72–2.81 Å
Si ×1 at 0.5706 0.2893 0.7458; neighbours 3 Si at 2.33–2.40 Å, 4 Mg at 2.65–3.14 Å
Si ×1 at 0.2893 0.0011 0.7440; neighbours 4 Si at 2.40–2.45 Å, 1 Mg at 3.08 Å
Si ×1 at 0.2949 0.0426 0.2441; neighbours 3 Si at 2.37–2.42 Å, 4 Mg at 2.74–3.13 Å
Si ×1 at 0.7932 0.3619 0.2679; neighbours 3 Si at 2.40–2.45 Å, 4 Mg at 2.90–3.01 Å
Si ×1 at 0.2933 0.8018 0.5738; neighbours 2 Si at 2.40 Å, 5 Mg at 2.67–2.92 Å
Volume 208.9 Å³ per formula unit, formation energy 122 kJ/mol

# Relaxed crystal structures (±0.05 eV per atom)

### MgSi
Space group C2/m (No. 12), 24 atoms in the conventional cell
Cell: a = 11.549 Å, b = 3.712 Å, c = 11.224 Å, β = 108.13 °
Mg ×4 at 0.3064 0.0000 0.1391
Mg ×4 at 0.3544 0.5000 0.5924
Mg ×4 at 0.9187 0.5000 0.8413
Si ×4 at 0.4134 0.5000 0.0320
Si ×4 at 0.6939 0.5000 0.6610
Si ×4 at 0.4479 0.0000 0.3879
Volume 38.1 Å³ per formula unit, formation energy 0.09 eV per formula unit

### Mg4Si3
Space group P1 (No. 1), 28 atoms in the conventional cell
Cell: a = 6.242 Å, b = 6.495 Å, c = 13.734 Å, α = 88.27 °, β = 88.62 °, γ = 77.92 °
Mg ×1 at 0.8161 0.0196 0.9796
Mg ×1 at 0.6945 0.5413 0.0656
Mg ×1 at 0.9613 0.2521 0.5597
Mg ×1 at 0.1222 0.1943 0.7721
Mg ×1 at 0.0523 0.1710 0.1650
Mg ×1 at 0.1474 0.6666 0.0887
Mg ×1 at 0.4593 0.2454 0.6020
Mg ×1 at 0.4149 0.7689 0.6460
Mg ×1 at 0.2641 0.1804 0.3804
Mg ×1 at 0.4436 0.7460 0.2959
Mg ×1 at 0.6911 0.0332 0.7689
Mg ×1 at 0.9364 0.7136 0.6243
Mg ×1 at 0.9604 0.5866 0.3091
Mg ×1 at 0.7222 0.1894 0.3202
Mg ×1 at 0.4314 0.4386 0.8644
Mg ×1 at 0.3886 0.9082 0.9172
Si ×1 at 0.6412 0.9040 0.4682
Si ×1 at 0.2366 0.5469 0.4790
Si ×1 at 0.4323 0.9261 0.1099
Si ×1 at 0.0650 0.3133 0.9706
Si ×1 at 0.3672 0.3977 0.2214
Si ×1 at 0.7864 0.8753 0.1751
Si ×1 at 0.7323 0.4380 0.7182
Si ×1 at 0.1041 0.7783 0.8027
Si ×1 at 0.6285 0.5314 0.4613
Si ×1 at 0.0305 0.9030 0.4455
Si ×1 at 0.4125 0.2806 0.0539
Si ×1 at 0.8384 0.5935 0.8709
Volume 136.0 Å³ per formula unit, formation energy 0.36 eV per formula unit

### Mg2Si3
Space group P1 (No. 1), 20 atoms in the conventional cell
Cell: a = 3.524 Å, b = 6.074 Å, c = 17.704 Å, α = 92.68 °, β = 95.71 °, γ = 106.82 °
Mg ×1 at 0.3813 0.8675 0.7953
Mg ×1 at 0.2732 0.2536 0.1943
Mg ×1 at 0.6117 0.1825 0.9416
Mg ×1 at 0.0403 0.9296 0.0516
Mg ×1 at 0.0159 0.6369 0.2964
Mg ×1 at 0.6365 0.4672 0.7065
Mg ×1 at 0.9933 0.4322 0.4542
Mg ×1 at 0.4031 0.1461 0.5554
Si ×1 at 0.3688 0.6896 0.9486
Si ×1 at 0.2816 0.4166 0.0477
Si ×1 at 0.7617 0.5640 0.8594
Si ×1 at 0.9044 0.5714 0.1388
Si ×1 at 0.7259 0.0300 0.3226
Si ×1 at 0.9358 0.0860 0.6856
Si ×1 at 0.7327 0.9028 0.4541
Si ×1 at 0.6464 0.6364 0.5568
Si ×1 at 0.3709 0.3003 0.3428
Si ×1 at 0.2599 0.7774 0.6436
Si ×1 at 0.0849 0.2519 0.8178
Si ×1 at 0.5717 0.8578 0.1872
Volume 89.9 Å³ per formula unit, formation energy 0.75 eV per formula unit